## Crystal structures (computed, ±1.2 kcal/mol per atom)

Tm2Pd3Al9
Space group Cmcm (No. 63), 56 atoms in the conventional cell
Cell: a = 13.049 Å, b = 7.596 Å, c = 9.357 Å
Tm ×8 at 0.6619 0.8327 0.2500; neighbours 11 Al at 3.00–3.16 Å, 6 Pd at 3.40–3.45 Å, 3 Tm at 4.23–4.44 Å
Al ×4 at 0.5000 0.1286 0.2500; neighbours 2 Pd at 2.53 Å, 6 Al at 2.73–2.76 Å, 2 Tm at 3.08 Å
Al ×16 at 0.8319 0.6671 0.0785; neighbours 3 Pd at 2.55–2.64 Å, 5 Al at 2.73–2.93 Å, 3 Tm at 3.00–3.07 Å
Al ×8 at 0.5000 0.3322 0.5598; neighbours 3 Pd at 2.58–2.64 Å, 5 Al at 2.78–2.84 Å, 2 Tm at 3.03 Å
Al ×8 at 0.3951 0.4441 0.2500; neighbours 2 Pd at 2.53 Å, 6 Al at 2.74–2.82 Å, 2 Tm at 3.04–3.16 Å
Pd ×8 at 0.6718 0.5000 0.0000; neighbours 8 Al at 2.53–2.64 Å, 4 Tm at 3.43 Å
Pd ×4 at 0.5000 0.0000 0.0000; neighbours 8 Al at 2.53–2.64 Å, 4 Tm at 3.40 Å
Volume 231.8 Å³ per formula unit, formation energy -233 kcal/mol

---

Nd2Ir7
Space group R-3m (No. 166), 54 atoms in the conventional cell
Cell: a = 5.297 Å, c = 39.107 Å
Nd ×6 at 0.0000 0.0000 0.0507; neighbours 18 Ir at 3.06–3.51 Å, 2 Nd at 3.81–3.96 Å
Nd ×6 at 0.0000 0.0000 0.1480; neighbours 12 Ir at 3.04–3.33 Å, 4 Nd at 3.39–3.81 Å
Ir ×3 at 0.3333 0.6667 0.1667; neighbours 6 Ir at 2.70 Å, 6 Nd at 3.14 Å
Ir ×6 at 0.0000 0.0000 0.2779; neighbours 9 Ir at 2.62–3.06 Å, 3 Nd at 3.06 Å
Ir ×6 at 0.3333 0.6667 0.0554; neighbours 9 Ir at 2.62–3.06 Å, 3 Nd at 3.06 Å
Ir ×9 at 0.1667 0.8333 0.3333; neighbours 8 Ir at 2.65 Å, 4 Nd at 3.31 Å
Ir ×18 at 0.5000 0.0001 0.1097; neighbours 7 Ir at 2.62–2.70 Å, 5 Nd at 3.04–3.51 Å
Volume 158.4 Å³ per formula unit, formation energy -90 kcal/mol

---

LiLaZn2
Space group Fm-3m (No. 225), 16 atoms in the conventional cell
Cell: a = 7.027 Å
Li ×4 at 0.5000 0.0000 0.0000; neighbours 8 Zn at 3.04 Å, 6 La at 3.51 Å
La ×4 at 0.5000 0.0000 0.5000; neighbours 8 Zn at 3.04 Å, 6 Li at 3.51 Å, 12 La at 4.97 Å
Zn ×8 at 0.7500 0.2500 0.7500; neighbours 4 Li at 3.04 Å, 4 La at 3.04 Å
Volume 86.7 Å³ per formula unit, formation energy -21 kcal/mol